# Crystal structures (calculated, ±1.2 kcal/mol per atom)

ZrCuAl
Space group Imma (No. 74), 12 atoms in the conventional cell
Cell: a = 5.122 Å, b = 5.245 Å, c = 7.206 Å
Zr ×4; neighbours 6 Cu at 2.99–3.05 Å, 6 Al at 3.00 Å, 4 Zr at 3.13–3.18 Å
Al ×4; neighbours 4 Cu at 2.57 Å, 2 Al at 2.62 Å, 6 Zr at 3.00 Å
Cu ×4; neighbours 2 Cu at 2.56 Å, 4 Al at 2.57 Å, 6 Zr at 2.99–3.05 Å
Volume 48.4 Å³ per formula unit, formation energy -28 kcal/mol

---

ZrCu2Al
Space group Fm-3m (No. 225), 16 atoms in the conventional cell
Cell: a = 6.201 Å
Zr ×4; neighbours 8 Cu at 2.69 Å, 6 Al at 3.10 Å
Al ×4; neighbours 8 Cu at 2.69 Å, 6 Zr at 3.10 Å
Cu ×8; neighbours 4 Al at 2.69 Å, 4 Zr at 2.69 Å, 6 Cu at 3.10 Å
Volume 59.6 Å³ per formula unit, formation energy -34 kcal/mol

---

ZrCu7Al5
Space group Imm2 (No. 44), 26 atoms in the conventional cell
Cell: a = 4.916 Å, b = 8.476 Å, c = 8.546 Å
Zr ×2; neighbours 6 Al at 2.89–2.99 Å, 14 Cu at 3.03–3.27 Å
Al ×2; neighbours 8 Cu at 2.59–2.70 Å, 1 Al at 2.67 Å, 1 Zr at 2.89 Å
Al ×2; neighbours 6 Cu at 2.57–2.67 Å, 3 Al at 2.67–2.79 Å, 1 Zr at 2.99 Å
Al ×4; neighbours 7 Cu at 2.57–2.77 Å, 2 Al at 2.66–2.99 Å, 1 Zr at 2.91 Å
Al ×2; neighbours 6 Cu at 2.48–2.52 Å, 4 Al at 2.79–2.99 Å, 2 Zr at 2.97 Å
Cu ×8; neighbours 5 Cu at 2.45–2.49 Å, 5 Al at 2.48–2.61 Å, 2 Zr at 3.24–3.27 Å
Cu ×2; neighbours 6 Cu at 2.49–2.61 Å, 4 Al at 2.70–2.77 Å, 2 Zr at 3.03 Å
Cu ×4; neighbours 5 Cu at 2.46–2.61 Å, 5 Al at 2.52–2.70 Å, 2 Zr at 3.11 Å
Volume 178.0 Å³ per formula unit, formation energy -88 kcal/mol

---

ZrCu2Al
Space group P4/mmm (No. 123), 4 atoms in the conventional cell
Cell: a = 2.970 Å, c = 6.775 Å
Zr ×1; neighbours 8 Cu at 2.86 Å, 8 Zr at 2.97–4.20 Å, 2 Al at 3.39 Å
Al ×1; neighbours 8 Cu at 2.55 Å, 4 Al at 2.97 Å, 2 Zr at 3.39 Å
Cu ×2; neighbours 4 Al at 2.55 Å, 4 Zr at 2.86 Å, 5 Cu at 2.89–2.97 Å
Volume 59.8 Å³ per formula unit, formation energy -18 kcal/mol

---

Zr2Cu2Al
Space group Cmmm (No. 65), 10 atoms in the conventional cell
Cell: a = 4.212 Å, b = 13.075 Å, c = 3.036 Å
Zr ×4; neighbours 6 Cu at 2.79–2.82 Å, 9 Zr at 3.04–4.37 Å, 4 Al at 3.04 Å
Al ×2; neighbours 2 Cu at 2.59 Å, 8 Zr at 3.04 Å
Cu ×4; neighbours 4 Cu at 2.51–3.04 Å, 1 Al at 2.59 Å, 6 Zr at 2.79–2.82 Å
Volume 83.6 Å³ per formula unit, formation energy -33 kcal/mol

---

DyAl3
Space group P6_3/mmc (No. 194), 16 atoms in the conventional cell
Cell: a = 6.050 Å, c = 9.536 Å
Dy ×2; neighbours 12 Al at 3.02–3.05 Å, 8 Dy at 4.23–4.77 Å
Dy ×2; neighbours 12 Al at 2.96–3.03 Å, 6 Dy at 4.23 Å
Al ×6; neighbours 6 Al at 2.76–2.91 Å, 4 Dy at 3.03–3.05 Å
Al ×6; neighbours 8 Al at 2.91–3.02 Å, 4 Dy at 2.96–3.02 Å
Volume 75.6 Å³ per formula unit, formation energy -44 kcal/mol